# Crystal structures (computed, ±5 kJ/mol per atom)

### MoCl3
Space group C2/c (No. 15), 64 atoms in the conventional cell
Cell: a = 6.079 Å, b = 9.677 Å, c = 23.833 Å, β = 91.21 °
Mo ×8 at 0.4999 0.8607 1.0000
Mo ×4 at 0.5000 0.8167 0.7500
Mo ×4 at 0.5000 0.4614 0.2500
Cl ×8 at 0.3360 0.9918 0.3061
Cl ×8 at 0.3375 0.9999 0.0689
Cl ×8 at 0.1632 0.1535 0.1941
Cl ×8 at 0.6629 0.6685 0.4441
Cl ×8 at 0.6625 0.6776 0.6812
Cl ×8 at 0.6645 0.6693 0.9439
Volume 87.6 Å³ per formula unit, formation energy -415 kJ/mol

### Cs2CuYBr6
Space group Fm-3m (No. 225), 40 atoms in the conventional cell
Cell: a = 10.874 Å
Cs ×8 at 0.7500 0.7500 0.2500
Y ×4 at 0.0000 0.0000 0.0000
Cu ×4 at 0.5000 0.0000 0.0000
Br ×24 at 0.7461 0.0000 0.0000
Volume 321.5 Å³ per formula unit, formation energy -1773 kJ/mol

### KCdN9O
Space group P2_1/c (No. 14), 48 atoms in the conventional cell
Cell: a = 3.713 Å, b = 11.625 Å, c = 17.213 Å, β = 100.00 °
K ×4 at 0.0053 0.0672 0.8019
Cd ×4 at 0.6655 0.9669 0.4079
N ×4 at 0.1418 0.8547 0.3806
N ×4 at 0.1219 0.7513 0.3730
N ×4 at 0.0994 0.6536 0.3649
N ×4 at 0.7857 0.9148 0.5429
N ×4 at 0.8440 0.8126 0.5541
N ×4 at 0.9064 0.7168 0.5642
N ×4 at 0.5726 0.0583 0.2891
N ×4 at 0.5263 0.1598 0.2830
N ×4 at 0.4799 0.2579 0.2745
O ×4 at 0.5849 0.0108 0.9741
Volume 182.9 Å³ per formula unit, formation energy 416 kJ/mol

### Ta2RuOs
Space group I4/mmm (No. 139), 8 atoms in the conventional cell
Cell: a = 4.301 Å, c = 6.804 Å
Ta ×4 at 0.5000 0.0000 0.2500
Os ×2 at 0.0000 0.0000 0.0000
Ru ×2 at 0.5000 0.5000 0.0000
Volume 62.9 Å³ per formula unit, formation energy -127 kJ/mol

### LaS2
Space group P4/nmm (No. 129), 6 atoms in the conventional cell, origin choice 2
Cell: a = 4.015 Å, c = 8.249 Å
La ×2 at 0.2500 0.2500 0.7250
S ×2 at 0.2500 0.2500 0.3650
S ×2 at 0.2500 0.7500 0.0000
Volume 66.5 Å³ per formula unit, formation energy -587 kJ/mol

### Na3Zn4H12As3O19
Space group R3c (No. 161), 246 atoms in the conventional cell
Cell: a = 10.983 Å, c = 26.271 Å
Na ×18 at 0.5486 0.7218 0.7713
Zn ×18 at 0.1033 0.1963 0.9020
Zn ×6 at 0.6667 0.3333 0.3318
As ×18 at 0.4835 0.4932 0.6819
H ×18 at 0.3980 0.5336 0.8531
H ×18 at 0.3931 0.4357 0.8103
H ×18 at 0.4523 0.3194 0.0953
H ×18 at 0.4771 0.2758 0.6144
O ×18 at 0.3486 0.5154 0.6987
O ×18 at 0.3818 0.5165 0.8165
O ×18 at 0.2964 0.2415 0.8919
O ×18 at 0.2190 0.9888 0.8443
O ×18 at 0.3570 0.2372 0.7916
O ×18 at 0.4503 0.2337 0.0843
O ×6 at 0.6667 0.3333 0.2580
Volume 457.4 Å³ per formula unit, formation energy -6061 kJ/mol

### NaCu2EuF8
Space group I422 (No. 97), 24 atoms in the conventional cell
Cell: a = 5.379 Å, c = 10.349 Å
Na ×2 at 0.0000 0.0000 0.5000
Eu ×2 at 0.5000 0.5000 0.5000
Cu ×4 at 0.0000 0.5000 0.2500
F ×16 at 0.1720 0.3135 0.1233
Volume 149.7 Å³ per formula unit, formation energy -3284 kJ/mol

### TlNb2O7
Space group C2 (No. 5), 40 atoms in the conventional cell
Cell: a = 12.775 Å, b = 7.553 Å, c = 7.092 Å, β = 121.10 °
Nb ×2 at 0.5000 0.9834 0.0000
Nb ×2 at 0.5000 0.9739 0.5000
Nb ×4 at 0.7405 0.7359 0.9723
Tl ×2 at 0.0000 0.9742 0.5000
Tl ×2 at 0.0000 0.9672 0.0000
O ×4 at 0.6925 0.5029 0.9480
O ×4 at 0.5538 0.0326 0.3054
O ×4 at 0.3776 0.8061 0.3256
O ×4 at 0.8814 0.7023 0.9583
O ×4 at 0.3747 0.8229 0.9346
O ×4 at 0.8803 0.6952 0.3087
O ×4 at 0.5852 0.5022 0.3305
Volume 146.5 Å³ per formula unit, formation energy -1908 kJ/mol

# Crystal structures (±1.2 kcal/mol per atom)

BaPd2O4
Space group I4_1/a (No. 88), 28 atoms in the conventional cell, origin choice 2
Cell: a = 6.251 Å, c = 10.232 Å
Ba ×4 at 0.0000 0.2500 0.6250; neighbours 8 O at 2.69–2.73 Å
Pd ×8 at 0.5000 0.5000 0.5000; neighbours 4 O at 1.95 Å
O ×16 at 0.2367 0.8975 0.5807; neighbours 2 Pd at 1.95 Å, 2 Ba at 2.69–2.73 Å
Volume 100.0 Å³ per formula unit, formation energy -196 kcal/mol
Same arrangement of atoms: CaCu2O4, CaCo2O4, BaAu2O4, CdCu2O4

BNH6
Space group P2_1 (No. 4), 32 atoms in the conventional cell
Cell: a = 7.137 Å, b = 4.951 Å, c = 7.144 Å, β = 100.58 °
B ×2 at 0.7030 0.4211 0.4536; neighbours 3 H at 1.21 Å, 1 N at 1.59 Å
B ×2 at 0.7963 0.9188 0.0470; neighbours 3 H at 1.21 Å, 1 N at 1.59 Å
H ×2 at 0.6380 0.0138 0.5377; neighbours 1 N at 1.02 Å
H ×2 at 0.8625 0.0906 0.6120; neighbours 1 N at 1.02 Å
H ×2 at 0.7874 0.0143 0.3878; neighbours 1 N at 1.02 Å
H ×2 at 0.8426 0.5273 0.4111; neighbours 1 B at 1.21 Å
H ×2 at 0.5692 0.4275 0.3201; neighbours 1 B at 1.22 Å
H ×2 at 0.6606 0.5267 0.5933; neighbours 1 B at 1.21 Å
H ×2 at 0.6375 0.5877 0.8889; neighbours 1 N at 1.02 Å
H ×2 at 0.7132 0.5117 0.1130; neighbours 1 N at 1.02 Å
H ×2 at 0.8623 0.5119 0.9627; neighbours 1 N at 1.02 Å
H ×2 at 0.9303 0.9262 0.1803; neighbours 1 B at 1.22 Å
H ×2 at 0.8380 0.0249 0.9072; neighbours 1 B at 1.21 Å
H ×2 at 0.6565 0.0239 0.0898; neighbours 1 B at 1.21 Å
N ×2 at 0.7515 0.1127 0.5015; neighbours 3 H at 1.02 Å, 1 B at 1.59 Å
N ×2 at 0.7487 0.6102 0.9992; neighbours 3 H at 1.02 Å, 1 B at 1.59 Å
Volume 62.0 Å³ per formula unit, formation energy -51 kcal/mol